# MgSn3 polymorphs (computed, machine-learned potential, ±3 kJ/mol)

a) Cmmm, 99.6 Å³ per formula unit, energy above the lowest 1.1 kJ/mol; a = 6.670 Å, b = 8.684 Å, c = 3.437 Å
   Mg (0.000, 0.500, 0.000): 10 Sn at 3.23–3.34 Å, 2 Mg at 3.44 Å
   Sn (0.500, 0.500, 0.000): 10 Sn at 3.23–3.44 Å, 2 Mg at 3.34 Å
   Sn (0.750, 0.750, 0.500): 4 Mg at 3.23 Å, 8 Sn at 3.23–3.44 Å
b) Pm-3m, 99.5 Å³ per formula unit, energy above the lowest 0.0 kJ/mol; a = 4.633 Å
   Mg (0.000, 0.000, 0.000): 12 Sn at 3.28 Å
   Sn (0.500, 0.500, 0.000): 8 Sn at 3.28 Å, 4 Mg at 3.28 Å
c) P6_3/mmc, 99.2 Å³ per formula unit, energy above the lowest 3.8 kJ/mol; a = 6.483 Å, c = 5.450 Å
   Mg (0.667, 0.333, 0.250): 12 Sn at 3.24–3.30 Å
   Sn (0.168, 0.336, 0.250): 8 Sn at 3.22–3.31 Å, 4 Mg at 3.24–3.30 Å
d) Imm2, 101.0 Å³ per formula unit, energy above the lowest 4.7 kJ/mol; a = 3.402 Å, b = 11.299 Å, c = 5.255 Å
   Mg (0.500, 0.500, 0.208): 10 Sn at 3.08–3.41 Å, 2 Mg at 3.40 Å
   Sn (0.500, 0.000, 0.197): 4 Sn at 3.01–3.40 Å, 4 Mg at 3.08–3.18 Å
   Sn (0.000, 0.735, 0.964): 7 Sn at 3.01–3.40 Å, 3 Mg at 3.28–3.41 Å

# Isostructural MgQSn, Q = Pr, Nd, Tb, Dy, Ho, Er and Tm, I4/mmm (No. 139) (±1.2 kcal/mol per atom)

| compound | a (Å) | c (Å) | volume per formula unit (Å³) | Q–Sn distance (Å) | formation energy (kcal/mol) |
| --- | --- | --- | --- | --- | --- |
| MgPrSn | 4.464 | 16.136 | 80.4 | 3.20 | -50 |
| MgNdSn | 4.445 | 16.069 | 79.4 | 3.19 | -49 |
| MgTbSn | 4.364 | 15.804 | 75.3 | 3.13 | -47 |
| MgDySn | 4.356 | 15.763 | 74.8 | 3.12 | -47 |
| MgHoSn | 4.346 | 15.712 | 74.2 | 3.11 | -47 |
| MgErSn | 4.333 | 15.667 | 73.5 | 3.09 | -46 |
| MgTmSn | 4.326 | 15.641 | 73.2 | 3.08 | -44 |

# MgSn4O8 polymorphs (±8 kJ/mol)

A) Cm, 182.8 Å³ per formula unit, relative energy 206.6 kJ/mol; a = 14.903 Å, b = 3.221 Å, c = 10.233 Å, β = 131.9 °
   Mg: 2 O at 2.12 Å
   Sn: 6 O at 2.03–2.20 Å
   O: 3 Sn at 2.03–2.20 Å, 0 to 1 Mg at 2.12 Å
B) R-3m, 180.9 Å³ per formula unit, relative energy 134.6 kJ/mol; a = 6.517 Å, c = 14.751 Å
   Mg: 6 O at 2.11 Å
   Sn: 6 O at 2.08–2.41 Å
   O: 3 Sn at 2.08–2.41 Å, 0 to 1 Mg at 2.11 Å
C) Cm, 182.5 Å³ per formula unit, relative energy 0.0 kJ/mol; a = 14.744 Å, b = 3.184 Å, c = 8.703 Å, β = 116.7 °
   Mg: 5 O at 1.94–2.28 Å
   Sn: 3 to 7 O at 1.95–2.26 Å
   O: 1 to 3 Sn at 1.95–2.26 Å, 0 to 2 Mg at 1.94–2.28 Å

# Relaxed crystal structures (±5 kJ/mol per atom)

### SrMg6Sn
Space group Pm (No. 6), 8 atoms in the conventional cell
Cell: a = 6.313 Å, b = 5.020 Å, c = 6.783 Å, β = 106.25 °
Sr ×1 at 0.6310 0.0000 0.4016
Mg ×1 at 0.6817 0.0000 0.9093
Mg ×1 at 0.1638 0.0000 0.8048
Mg ×1 at 0.8609 0.5000 0.2000
Mg ×1 at 0.3429 0.5000 0.0775
Mg ×1 at 0.3368 0.5000 0.6007
Mg ×1 at 0.8745 0.5000 0.7245
Sn ×1 at 0.1084 0.0000 0.2816
Volume 206.3 Å³ per formula unit, formation energy -57 kJ/mol

### SrMg6Sn
Space group Pm (No. 6), 8 atoms in the conventional cell
Cell: a = 6.462 Å, b = 4.890 Å, c = 6.794 Å, β = 106.85 °
Sr ×1 at 0.6483 0.5000 0.4239
Mg ×1 at 0.3377 0.0000 0.0891
Mg ×1 at 0.8502 0.0000 0.1772
Mg ×1 at 0.3178 0.0000 0.5814
Mg ×1 at 0.1695 0.5000 0.7985
Mg ×1 at 0.6594 0.5000 0.9227
Mg ×1 at 0.1196 0.5000 0.2694
Sn ×1 at 0.8975 0.0000 0.7378
Volume 205.5 Å³ per formula unit, formation energy -61 kJ/mol

### Mg6TiSn
Space group Amm2 (No. 38), 16 atoms in the conventional cell
Cell: a = 5.083 Å, b = 6.045 Å, c = 11.071 Å
Mg ×4 at 0.5000 0.2514 0.4197
Mg ×4 at 0.0000 0.7410 0.0801
Mg ×2 at 0.0000 0.0000 0.3319
Mg ×2 at 0.0000 0.5000 0.3276
Ti ×2 at 0.5000 0.5000 0.1719
Sn ×2 at 0.5000 0.0000 0.1691
Volume 170.1 Å³ per formula unit, formation energy -5 kJ/mol

# Relaxed crystal structures (±1.2 kcal/mol per atom)

MgSn
Space group Imm2 (No. 44), 12 atoms in the conventional cell
Cell: a = 3.376 Å, b = 6.301 Å, c = 13.525 Å
Mg ×2 at 0.5000 0.5000 0.1401; neighbours 4 Sn at 3.00–3.16 Å, 6 Mg at 3.20–3.38 Å
Mg ×4 at 0.0000 0.2554 0.3062; neighbours 6 Sn at 3.07–3.14 Å, 6 Mg at 3.08–3.38 Å
Sn ×2 at 0.5000 0.5000 0.4655; neighbours 6 Sn at 3.11–3.38 Å, 4 Mg at 3.14 Å
Sn ×2 at 0.5000 0.0000 0.4567; neighbours 6 Mg at 3.00–3.10 Å, 4 Sn at 3.15–3.38 Å
Sn ×2 at 0.5000 0.0000 0.1587; neighbours 6 Mg at 3.07–3.16 Å, 4 Sn at 3.11–3.38 Å
Volume 47.9 Å³ per formula unit, formation energy -4 kcal/mol

MgSn3
Space group P6_3/mmc (No. 194), 8 atoms in the conventional cell
Cell: a = 6.483 Å, c = 5.450 Å
Mg ×2 at 0.6667 0.3333 0.2500; neighbours 12 Sn at 3.24–3.30 Å
Sn ×6 at 0.1678 0.3356 0.2500; neighbours 8 Sn at 3.22–3.31 Å, 4 Mg at 3.24–3.30 Å
Volume 99.2 Å³ per formula unit, formation energy -1 kcal/mol

Mg5Sn
Space group P-62m (No. 189), 6 atoms in the conventional cell
Cell: a = 5.510 Å, c = 5.180 Å
Mg ×3 at 0.0000 0.3341 0.5000; neighbours 10 Mg at 3.17 Å, 2 Sn at 3.18 Å
Mg ×2 at 0.6667 0.3333 0.0000; neighbours 9 Mg at 3.17 Å, 3 Sn at 3.18 Å
Sn ×1 at 0.0000 0.0000 0.0000; neighbours 12 Mg at 3.18 Å
Volume 136.2 Å³ per formula unit, formation energy -7 kcal/mol

# Relaxed crystal structure (±0.03 eV per atom)

MgSnO6
Space group Fm-3m (No. 225), 32 atoms in the conventional cell
Cell: a = 8.153 Å
Mg ×4 at 0.5000 0.0000 0.5000
Sn ×4 at 0.5000 0.0000 0.0000
O ×24 at 0.5000 0.0000 0.2502
Volume 135.5 Å³ per formula unit, formation energy -2.77 eV per formula unit

# MgSn5 polymorphs (±7 meV/atom)

A) P-62m, 151.6 Å³ per formula unit, relative energy 7 meV/atom
   Mg: 12 Sn at 3.27–3.29 Å
   Sn: 10 Sn at 3.22–3.32 Å, 2 Mg at 3.29 Å
   Sn: 9 Sn at 3.27–3.32 Å, 3 Mg at 3.27 Å
B) C2/m, 152.1 Å³ per formula unit, relative energy 0 meV/atom
   Mg: 10 Sn at 3.16–3.44 Å, 2 Mg at 3.41 Å
   Sn: 3 Mg at 3.16–3.44 Å, 9 Sn at 3.22–3.41 Å
   Sn: 2 Mg at 3.21 Å, 10 Sn at 3.27–3.41 Å
   Sn: 12 Sn at 3.29–3.41 Å
C) R32, 151.5 Å³ per formula unit, relative energy 5 meV/atom
   Mg: 12 Sn at 3.28–3.30 Å
   Sn: 10 Sn at 3.26–3.33 Å, 2 Mg at 3.30 Å
   Sn: 3 Mg at 3.28 Å, 9 Sn at 3.28–3.33 Å
D) P-6m2, 152.1 Å³ per formula unit, relative energy 13 meV/atom
   Mg: 6 Sn at 3.12 Å, 6 Mg at 3.32 Å
   Sn: 3 Mg at 3.12 Å, 9 Sn at 3.32–3.36 Å
   Sn: 12 Sn at 3.32–3.36 Å
   Sn: 12 Sn at 3.32–3.34 Å

# Mg5Sn polymorphs (±4 kJ/mol)

A) Cm, 136.8 Å³ per formula unit, energy above the lowest 6.6 kJ/mol
   Mg: 10 Mg at 3.16–3.25 Å, 2 Sn at 3.18 Å
   Mg: 9 Mg at 3.13–3.25 Å, 3 Sn at 3.17 Å
   Mg: 2 Sn at 3.12 Å, 10 Mg at 3.14–3.25 Å
   Mg: 11 Mg at 3.14–3.25 Å, 1 Sn at 3.18 Å
   Mg: 10 Mg at 3.13–3.25 Å, 2 Sn at 3.19 Å
   Sn: 10 Mg at 3.12–3.19 Å, 2 Sn at 3.25 Å
B) R32, 135.7 Å³ per formula unit, energy above the lowest 0.0 kJ/mol
   Mg: 10 Mg at 3.16–3.20 Å, 2 Sn at 3.18 Å
   Mg: 9 Mg at 3.16–3.20 Å, 3 Sn at 3.17 Å
   Sn: 12 Mg at 3.17–3.18 Å
C) P-62m, 136.2 Å³ per formula unit, energy above the lowest 2.1 kJ/mol
   Mg: 10 Mg at 3.17 Å, 2 Sn at 3.18 Å
   Mg: 9 Mg at 3.17 Å, 3 Sn at 3.18 Å
   Sn: 12 Mg at 3.18 Å

# Isostructural Mg6GSn, G = Ti, Cr, Fe, Co and Cu, Amm2 (No. 38) (±0.05 eV/atom)

compound: Mg6TiSn, Mg6CrSn, Mg6FeSn, Mg6CoSn, Mg6CuSn
a (Å): 5.083, 5.039, 4.946, 4.861, 4.915
b (Å): 6.045, 6.195, 6.186, 6.207, 6.360
c (Å): 11.071, 10.882, 10.742, 10.640, 10.580
volume per formula unit (Å³): 170.1, 169.9, 164.3, 160.5, 165.4
shortest distance from G (Å): 3.02, 3.07, 3.01, 2.96, 2.97
formation energy (eV/atom): -0.006, 0.058, 0.084, 0.054, -0.011

# MgSnO2 polymorphs (±0.6 kcal/mol)

a) P-1, 59.2 Å³ per formula unit, energy above the lowest 0.1 kcal/mol; a = 3.148 Å, b = 8.589 Å, c = 8.874 Å, α = 93.3 °, β = 97.9 °, γ = 92.2 °
   Mg: 4 to 5 O at 1.94–2.23 Å
   Sn: 3 to 4 O at 2.06–2.86 Å
   O: 1 to 3 Mg at 1.94–2.23 Å, 1 to 2 Sn at 2.06–2.86 Å
b) P1, 58.8 Å³ per formula unit, energy above the lowest 2.8 kcal/mol; a = 3.272 Å, b = 8.501 Å, c = 8.769 Å, α = 76.0 °, β = 83.5 °, γ = 88.3 °
   Mg: 4 to 5 O at 1.92–2.25 Å
   Sn: 3 O at 2.02–2.83 Å
   O: 0 to 4 Mg at 1.92–2.25 Å, 0 to 3 Sn at 2.02–2.83 Å
c) C2/m, 64.6 Å³ per formula unit, energy above the lowest 0.0 kcal/mol; a = 15.874 Å, b = 3.339 Å, c = 9.804 Å, β = 96.0 °
   Mg: 4 O at 1.92–2.08 Å
   Sn: 3 O at 2.00–2.19 Å
   O: 0 to 3 Sn at 2.00–2.19 Å, 0 to 4 Mg at 1.92–2.08 Å
d) P-1, 60.4 Å³ per formula unit, energy above the lowest 2.8 kcal/mol; a = 3.286 Å, b = 8.246 Å, c = 9.300 Å, α = 73.7 °, β = 89.7 °, γ = 87.6 °
   Mg: 4 to 6 O at 1.93–2.37 Å
   Sn: 3 O at 2.07–2.28 Å
   O: 2 to 3 Mg at 1.93–2.37 Å, 1 to 2 Sn at 2.07–2.28 Å